Relaxed crystal structures (computed, machine-learned potential, ±5 kJ/mol per atom)

### Zr2VNi3
Space group R-3m (No. 166), 18 atoms in the conventional cell
Cell: a = 5.034 Å, c = 11.976 Å
Zr ×6 at 0.3333 0.6667 0.0384
V ×3 at 0.6667 0.3333 0.3333
Ni ×9 at 0.3333 0.1667 0.1667
Volume 87.6 Å³ per formula unit, formation energy -186 kJ/mol

---

### YNi5
Space group P6/mmm (No. 191), 6 atoms in the conventional cell
Cell: a = 4.862 Å, c = 3.934 Å
Y ×1 at 0.0000 0.0000 0.0000
Ni ×3 at 0.0000 0.5000 0.5000
Ni ×2 at 0.3333 0.6667 0.0000
Volume 80.5 Å³ per formula unit, formation energy -182 kJ/mol

---

### Y2Ni7
Space group R-3m (No. 166), 54 atoms in the conventional cell
Cell: a = 4.924 Å, c = 36.059 Å
Y ×6 at 0.0000 0.0000 0.9495
Y ×6 at 0.3333 0.6667 0.8136
Ni ×6 at 0.0000 0.0000 0.7218
Ni ×6 at 0.6667 0.3333 0.7216
Ni ×18 at 0.0008 0.5004 0.8904
Ni ×9 at 0.8333 0.6667 0.6667
Ni ×3 at 0.6667 0.3333 0.8333
Volume 126.2 Å³ per formula unit, formation energy -326 kJ/mol

---

### Y2Ni17
Space group P6_3/mmc (No. 194), 38 atoms in the conventional cell
Cell: a = 8.245 Å, c = 7.990 Å
Y ×2 at 0.0000 0.0000 0.7500
Y ×2 at 0.6667 0.3333 0.2500
Ni ×4 at 0.6667 0.3333 0.8973
Ni ×6 at 0.5000 0.0000 0.0000
Ni ×12 at 0.3716 0.0435 0.7500
Ni ×12 at 0.8342 0.6685 0.0210
Volume 235.2 Å³ per formula unit, formation energy -349 kJ/mol

Relaxed crystal structures (±0.05 eV per atom)

YbNi
Space group Pnma (No. 62), 8 atoms in the conventional cell
Cell: a = 7.144 Å, b = 3.985 Å, c = 5.448 Å
Yb ×4 at 0.1789 0.2500 0.3727; neighbours 7 Ni at 2.86–2.95 Å, 10 Yb at 3.52–3.98 Å
Ni ×4 at 0.0341 0.2500 0.8796; neighbours 2 Ni at 2.43 Å, 7 Yb at 2.86–2.95 Å
Volume 38.8 Å³ per formula unit, formation energy −0.40 eV per formula unit

---

YbNi5
Space group P6/mmm (No. 191), 6 atoms in the conventional cell
Cell: a = 4.825 Å, c = 3.936 Å
Yb ×1 at 0.0000 0.0000 0.0000; neighbours 18 Ni at 2.79–3.11 Å, 2 Yb at 3.94 Å
Ni ×2 at 0.6667 0.3333 0.0000; neighbours 9 Ni at 2.41–2.79 Å, 3 Yb at 2.79 Å
Ni ×3 at 0.0000 0.5000 0.5000; neighbours 8 Ni at 2.41 Å, 4 Yb at 3.11 Å
Volume 79.4 Å³ per formula unit, formation energy −1.16 eV per formula unit

---

YbNi2
Space group Fd-3m (No. 227), 24 atoms in the conventional cell, origin choice 2
Cell: a = 7.083 Å
Yb ×8 at 0.8750 0.3750 0.8750; neighbours 12 Ni at 2.94 Å, 4 Yb at 3.07 Å
Ni ×16 at 0.5000 0.5000 0.0000; neighbours 6 Ni at 2.50 Å, 6 Yb at 2.94 Å
Volume 44.4 Å³ per formula unit, formation energy −0.87 eV per formula unit